Crystal structure (computed, ±5 kJ/mol per atom)

LuIrGe
Space group Pnma (No. 62), 12 atoms in the conventional cell
Cell: a = 6.658 Å, b = 4.186 Å, c = 7.545 Å
Lu ×4 at 0.5114 0.7500 0.8106; neighbours 6 Ge at 2.88–3.55 Å, 6 Ir at 2.98–3.17 Å, 6 Lu at 3.45–4.19 Å
Ge ×4 at 0.7120 0.2500 0.6164; neighbours 4 Ir at 2.51–2.57 Å, 6 Lu at 2.88–3.55 Å
Ir ×4 at 0.8392 0.2500 0.9383; neighbours 4 Ge at 2.51–2.57 Å, 6 Lu at 2.98–3.17 Å, 2 Ir at 3.14 Å
Volume 52.6 Å³ per formula unit, formation energy -293 kJ/mol